Relaxed crystal structure (calculated, ±0.03 eV/atom)

### MgMn4Ta4Nb4O24
Space group P1 (No. 1), 37 atoms in the conventional cell
Cell: a = 5.081 Å, b = 5.873 Å, c = 14.537 Å, α = 90.71 °, β = 91.18 °, γ = 90.50 °
Mg ×1 at 0.2282 0.4294 0.3398; neighbours 6 O at 1.97–2.25 Å
Ta ×1 at 0.7321 0.6583 0.8365; neighbours 6 O at 1.82–2.27 Å
Ta ×1 at 0.2246 0.8086 0.6670; neighbours 6 O at 1.82–2.24 Å
Ta ×1 at 0.2900 0.9048 0.3312; neighbours 6 O at 1.85–2.19 Å, 1 Nb at 2.70 Å
Ta ×1 at 0.7756 0.6775 0.1628; neighbours 6 O at 1.82–2.33 Å
Mn ×1 at 0.7502 0.1560 0.9956; neighbours 6 O at 2.13–2.22 Å
Mn ×1 at 0.2009 0.3091 0.5213; neighbours 5 O at 2.04–2.16 Å
Mn ×1 at 0.2486 0.8127 0.9959; neighbours 6 O at 2.14–2.23 Å
Mn ×1 at 0.7490 0.6654 0.4913; neighbours 6 O at 2.10–2.41 Å
Nb ×1 at 0.2722 0.3299 0.1458; neighbours 6 O at 1.79–2.53 Å
Nb ×1 at 0.7391 0.1536 0.3341; neighbours 6 O at 1.89–2.22 Å, 1 Ta at 2.70 Å
Nb ×1 at 0.7139 0.1618 0.6641; neighbours 6 O at 1.78–2.39 Å
Nb ×1 at 0.2280 0.3078 0.8384; neighbours 6 O at 1.79–2.32 Å
O ×1 at 0.1046 0.1659 0.2531; neighbours 2 Nb at 2.04–2.22 Å, 1 Mg at 2.07 Å, 1 Ta at 2.13 Å
O ×1 at 0.5664 0.3892 0.2433; neighbours 2 Nb at 2.06–2.11 Å, 1 Mg at 2.25 Å, 1 Ta at 2.33 Å
O ×1 at 0.8947 0.3572 0.7576; neighbours 2 Nb at 1.97–2.07 Å, 1 Ta at 2.27 Å
O ×1 at 0.3917 0.1102 0.7451; neighbours 2 Nb at 1.98–2.06 Å, 1 Ta at 2.24 Å
O ×1 at 0.9009 0.8527 0.7478; neighbours 2 Ta at 1.94–2.06 Å, 1 Nb at 2.39 Å
O ×1 at 0.3992 0.6102 0.7563; neighbours 2 Ta at 1.96–2.05 Å, 1 Nb at 2.32 Å
O ×1 at 0.0901 0.6474 0.2438; neighbours 2 Ta at 1.98–2.19 Å, 1 Mg at 2.02 Å, 1 Nb at 2.53 Å
O ×1 at 0.5848 0.8875 0.2394; neighbours 2 Ta at 1.93–2.03 Å, 1 Nb at 2.20 Å
O ×1 at 0.4037 0.1123 0.0738; neighbours 1 Nb at 1.79 Å, 2 Mn at 2.13–2.21 Å
O ×1 at 0.9149 0.3963 0.4163; neighbours 1 Mg at 1.97 Å, 1 Nb at 2.04 Å, 2 Mn at 2.10–2.16 Å
O ×1 at 0.5814 0.3660 0.5866; neighbours 1 Nb at 1.78 Å, 2 Mn at 2.16–2.41 Å
O ×1 at 0.0932 0.1052 0.9159; neighbours 1 Nb at 1.79 Å, 2 Mn at 2.13–2.23 Å
O ×1 at 0.5946 0.8638 0.9162; neighbours 1 Ta at 1.82 Å, 2 Mn at 2.15–2.19 Å
O ×1 at 0.0748 0.6082 0.5851; neighbours 1 Ta at 1.82 Å, 2 Mn at 2.09–2.15 Å
O ×1 at 0.4045 0.6786 0.4091; neighbours 1 Ta at 1.85 Å, 1 Mg at 1.97 Å, 1 Mn at 2.10 Å
O ×1 at 0.9095 0.8738 0.0801; neighbours 1 Ta at 1.82 Å, 2 Mn at 2.16–2.22 Å
O ×1 at 0.9326 0.3955 0.0958; neighbours 1 Nb at 1.90 Å, 1 Ta at 2.08 Å, 1 Mn at 2.20 Å
O ×1 at 0.4053 0.1770 0.4095; neighbours 1 Mg at 2.01 Å, 1 Ta at 2.03 Å, 1 Nb at 2.04 Å, 1 Mn at 2.09 Å
O ×1 at 0.0336 0.0760 0.6052; neighbours 1 Nb at 1.92 Å, 1 Mn at 2.04 Å, 1 Ta at 2.06 Å
O ×1 at 0.5539 0.3844 0.8996; neighbours 1 Nb at 1.91 Å, 1 Ta at 2.07 Å, 1 Mn at 2.18 Å
O ×1 at 0.0556 0.5821 0.9013; neighbours 1 Ta at 1.94 Å, 1 Nb at 2.05 Å, 1 Mn at 2.14 Å
O ×1 at 0.5378 0.8851 0.6016; neighbours 1 Ta at 1.92 Å, 1 Nb at 2.04 Å, 1 Mn at 2.33 Å
O ×1 at 0.9261 0.9236 0.3964; neighbours 1 Nb at 1.89 Å, 1 Ta at 2.10 Å, 1 Mn at 2.26 Å
O ×1 at 0.4438 0.5937 0.0919; neighbours 1 Nb at 1.95 Å, 1 Ta at 2.01 Å, 1 Mn at 2.14 Å
Volume 433.7 Å³ per formula unit, formation energy -2.771 eV/atom

* * *

Relaxed crystal structures (±0.05 eV/atom)

### Li4Co2MnO7
Space group Cm (No. 8), 56 atoms in the conventional cell
Cell: a = 9.539 Å, b = 2.816 Å, c = 17.270 Å, β = 96.55 °
Li ×2 at 0.2116 0.5000 0.9246; neighbours 6 O at 1.97–2.28 Å
Li ×2 at 0.1229 0.0000 0.7983; neighbours 5 O at 2.03–2.05 Å
Li ×2 at 0.0730 0.5000 0.6504; neighbours 6 O at 1.92–2.40 Å
Li ×2 at 0.0049 0.0000 0.4924; neighbours 6 O at 1.99–2.10 Å
Li ×2 at 0.4309 0.0000 0.3523; neighbours 6 O at 2.05–2.12 Å
Li ×2 at 0.3578 0.5000 0.2128; neighbours 6 O at 2.03–2.11 Å
Li ×2 at 0.2865 0.0000 0.0745; neighbours 6 O at 1.98–2.11 Å
Li ×2 at 0.4255 0.0000 0.8627; neighbours 6 O at 2.04–2.16 Å
Mn ×2 at 0.4998 0.5000 0.0006; neighbours 6 O at 1.77–2.03 Å, 2 Mn at 2.82 Å
Mn ×2 at 0.2923 0.0000 0.5662; neighbours 6 O at 1.82–1.98 Å, 2 Mn at 2.82 Å
Co ×2 at 0.3485 0.5000 0.7311; neighbours 5 O at 1.75–2.10 Å
Co ×2 at 0.2187 0.5000 0.4229; neighbours 6 O at 1.90–1.92 Å
Co ×2 at 0.1450 0.0000 0.2843; neighbours 6 O at 1.90 Å
Co ×2 at 0.0711 0.5000 0.1456; neighbours 6 O at 1.91 Å
O ×2 at 0.1277 0.5000 0.0432; neighbours 1 Co at 1.91 Å, 2 Mn at 1.95 Å, 3 Li at 2.09–2.28 Å
O ×2 at 0.0656 0.0000 0.9089; neighbours 1 Mn at 1.77 Å, 5 Li at 1.98–2.05 Å
O ×2 at 0.4898 0.0000 0.7466; neighbours 4 Li at 1.92–2.16 Å, 2 Co at 1.95 Å
O ×2 at 0.4195 0.5000 0.5922; neighbours 2 Mn at 1.88 Å, 3 Li at 1.99–2.19 Å
O ×2 at 0.3465 0.0000 0.4586; neighbours 2 Co at 1.92 Å, 1 Mn at 1.98 Å, 3 Li at 2.09 Å
O ×2 at 0.2728 0.5000 0.3202; neighbours 3 Co at 1.90–1.92 Å, 3 Li at 2.09–2.11 Å
O ×2 at 0.1991 0.0000 0.1815; neighbours 3 Co at 1.90–1.92 Å, 3 Li at 2.09–2.11 Å
O ×2 at 0.2753 0.5000 0.8198; neighbours 1 Co at 1.75 Å, 5 Li at 1.97–2.08 Å
O ×2 at 0.2285 0.0000 0.6618; neighbours 1 Mn at 1.82 Å, 2 Li at 2.04 Å, 2 Co at 2.10 Å
O ×2 at 0.1634 0.5000 0.5264; neighbours 1 Co at 1.92 Å, 2 Mn at 1.94 Å, 3 Li at 2.10–2.40 Å
O ×2 at 0.0912 0.0000 0.3878; neighbours 3 Co at 1.91 Å, 3 Li at 2.07–2.12 Å
O ×2 at 0.0174 0.5000 0.2490; neighbours 3 Co at 1.91 Å, 3 Li at 2.05–2.11 Å
O ×2 at 0.4437 0.5000 0.1105; neighbours 2 Co at 1.91 Å, 3 Li at 2.03–2.10 Å, 1 Mn at 2.03 Å
O ×2 at 0.3712 0.0000 0.9749; neighbours 2 Mn at 1.89 Å, 4 Li at 1.98–2.18 Å
Volume 115.2 Å³ per formula unit, formation energy −1.897 eV/atom

---

### Ba2GaSe4
Space group P2_1/c (No. 14), 56 atoms in the conventional cell
Cell: a = 13.156 Å, b = 6.404 Å, c = 20.545 Å, β = 104.37 °
Ba ×4 at 0.1074 0.7348 0.2161; neighbours 8 Se at 3.24–4.16 Å
Ba ×4 at 0.1468 0.2427 0.0489; neighbours 8 Se at 3.27–3.58 Å
Ba ×4 at 0.3810 0.7368 0.0375; neighbours 8 Se at 3.21–3.47 Å
Ba ×4 at 0.4741 0.7315 0.3122; neighbours 9 Se at 3.23–3.62 Å
Ga ×4 at 0.1139 0.8229 0.4016; neighbours 4 Se at 2.36–2.44 Å
Ga ×4 at 0.6962 0.8167 0.1004; neighbours 4 Se at 2.34–2.47 Å
Se ×4 at 0.0437 0.2354 0.1791; neighbours 1 Ga at 2.38 Å, 4 Ba at 3.27–3.35 Å
Se ×4 at 0.1154 0.7453 0.0149; neighbours 1 Ga at 2.36 Å, 5 Ba at 3.27–4.16 Å
Se ×4 at 0.1266 0.1970 0.3845; neighbours 2 Ga at 2.40–2.43 Å, 2 Ba at 3.26–3.35 Å
Se ×4 at 0.2718 0.6906 0.3736; neighbours 2 Ga at 2.44–2.47 Å, 3 Ba at 3.23–3.43 Å
Se ×4 at 0.3116 0.9211 0.1743; neighbours 1 Se at 2.39 Å, 5 Ba at 3.24–3.58 Å
Se ×4 at 0.3127 0.5484 0.1736; neighbours 1 Se at 2.39 Å, 5 Ba at 3.26–3.52 Å
Se ×4 at 0.5793 0.7265 0.1653; neighbours 1 Ga at 2.34 Å, 4 Ba at 3.21–3.62 Å
Se ×4 at 0.6090 0.7352 0.4821; neighbours 1 Ga at 2.44 Å, 5 Ba at 3.22–3.50 Å
Volume 209.6 Å³ per formula unit, formation energy −1.707 eV/atom

---

### LaNi4Al
Space group Cmmm (No. 65), 12 atoms in the conventional cell
Cell: a = 5.163 Å, b = 8.543 Å, c = 4.049 Å
La ×2 at 0.5000 0.0000 0.0000; neighbours 14 Ni at 2.84–3.21 Å, 4 Al at 3.28 Å, 8 La at 4.05–5.16 Å
Al ×2 at 0.0000 0.0000 0.5000; neighbours 8 Ni at 2.48 Å, 4 La at 3.28 Å
Ni ×4 at 0.5000 0.3322 0.0000; neighbours 2 Al at 2.48 Å, 7 Ni at 2.50–2.94 Å, 3 La at 2.84–2.95 Å
Ni ×4 at 0.2500 0.2500 0.5000; neighbours 2 Al at 2.50 Å, 6 Ni at 2.50–2.58 Å, 4 La at 3.21 Å
Volume 89.3 Å³ per formula unit, formation energy −0.445 eV/atom